Relaxed crystal structures (calculated, ±5 kJ/mol per atom)

### KHgSbS3
Space group C2/c (No. 15), 48 atoms in the conventional cell
Cell: a = 8.816 Å, b = 8.638 Å, c = 16.922 Å, β = 104.30 °
K ×8 at 0.8197 0.5688 0.4225; neighbours 6 S at 3.09–3.29 Å
Hg ×4 at 0.0000 0.6643 0.7500; neighbours 4 S at 2.47–2.74 Å
Hg ×4 at 0.0000 0.1814 0.7500; neighbours 4 S at 2.46–2.75 Å
Sb ×8 at 0.6723 0.5909 0.0961; neighbours 3 S at 2.39–2.45 Å
S ×8 at 0.8954 0.7634 0.1038; neighbours 1 Sb at 2.45 Å, 1 Hg at 2.46 Å, 2 K at 3.14–3.22 Å
S ×8 at 0.9704 0.7195 0.6037; neighbours 1 Sb at 2.45 Å, 1 Hg at 2.47 Å, 3 K at 3.09–3.29 Å
S ×8 at 0.2620 0.5150 0.2639; neighbours 1 Sb at 2.39 Å, 2 Hg at 2.74 Å, 1 K at 3.09 Å
Volume 156.1 Å³ per formula unit, formation energy -378 kJ/mol

---

### K6HgSe4
Space group P6_3mc (No. 186), 22 atoms in the conventional cell
Cell: a = 10.296 Å, c = 7.816 Å
K ×6 at 0.2990 0.1495 0.7032; neighbours 4 Se at 3.18–3.30 Å
K ×6 at 0.0510 0.5255 0.8792; neighbours 6 Se at 3.32–3.85 Å
Hg ×2 at 0.6667 0.3333 0.0024; neighbours 4 Se at 2.69–2.71 Å
Se ×2 at 0.6667 0.3333 0.6552; neighbours 1 Hg at 2.71 Å, 9 K at 3.30–3.85 Å
Se ×6 at 0.6208 0.8104 0.6061; neighbours 1 Hg at 2.69 Å, 7 K at 3.18–3.56 Å
Volume 358.8 Å³ per formula unit, formation energy -1252 kJ/mol

---

### K2Hg3Se4
Space group Pbcn (No. 60), 36 atoms in the conventional cell
Cell: a = 10.782 Å, b = 6.811 Å, c = 13.974 Å
K ×8 at 0.3816 0.2703 0.0010; neighbours 6 Se at 3.28–3.37 Å
Hg ×4 at 0.0000 0.4093 0.2500; neighbours 4 Se at 2.67–2.69 Å
Hg ×8 at 0.3395 0.4093 0.2592; neighbours 4 Se at 2.48–3.23 Å
Se ×8 at 0.1348 0.1711 0.1374; neighbours 3 Hg at 2.48–3.23 Å, 3 K at 3.33–3.37 Å
Se ×8 at 0.3708 0.1314 0.3718; neighbours 3 Hg at 2.49–3.15 Å, 3 K at 3.28–3.34 Å
Volume 256.6 Å³ per formula unit, formation energy -615 kJ/mol

---

### K2HgSe
Space group Fm-3m (No. 225), 16 atoms in the conventional cell
Cell: a = 7.858 Å
K ×8 at 0.2500 0.2500 0.7500; neighbours 4 Se at 3.40 Å, 4 Hg at 3.40 Å
Hg ×4 at 0.0000 0.5000 0.5000; neighbours 8 K at 3.40 Å
Se ×4 at 0.5000 0.5000 0.5000; neighbours 8 K at 3.40 Å
Volume 121.3 Å³ per formula unit, formation energy -339 kJ/mol

---

### K2HgSnSe4
Space group I-42m (No. 121), 16 atoms in the conventional cell
Cell: a = 7.962 Å, c = 6.938 Å
K ×4 at 0.5000 0.0000 0.5000; neighbours 8 Se at 3.36–3.48 Å
Sn ×2 at 0.0000 0.0000 0.5000; neighbours 4 Se at 2.54 Å
Hg ×2 at 0.0000 0.0000 0.0000; neighbours 4 Se at 2.70 Å
Se ×8 at 0.8260 0.1740 0.7326; neighbours 1 Sn at 2.54 Å, 1 Hg at 2.70 Å, 4 K at 3.36–3.48 Å
Volume 219.9 Å³ per formula unit, formation energy -680 kJ/mol

---

### KHgSi2
Space group F-43m (No. 216), 16 atoms in the conventional cell
Cell: a = 7.079 Å
K ×4 at 0.7500 0.2500 0.7500; neighbours 10 Si at 3.07–3.54 Å, 4 Hg at 3.07 Å, 12 K at 5.01 Å
Si ×4 at 0.0000 0.5000 0.0000; neighbours 4 K at 3.07 Å
Si ×4 at 0.2500 0.7500 0.2500; neighbours 6 K at 3.54 Å
Hg ×4 at 0.0000 0.0000 0.0000; neighbours 4 K at 3.07 Å
Volume 88.7 Å³ per formula unit, formation energy 225 kJ/mol